# Relaxed crystal structures (computed, ±5 kJ/mol per atom)

### LiV2F9
Space group Cc (No. 9), 48 atoms in the conventional cell
Cell: a = 8.382 Å, b = 4.965 Å, c = 13.986 Å, β = 90.38 °
Li ×4 at 0.1802 0.5008 0.4990; neighbours 6 F at 1.93–2.22 Å
V ×4 at 0.9989 0.0112 0.3479; neighbours 6 F at 1.71–1.96 Å, 1 V at 2.78 Å
V ×4 at 0.0001 0.0127 0.1494; neighbours 6 F at 1.71–1.96 Å, 1 V at 2.78 Å
F ×4 at 0.0118 0.2919 0.5930; neighbours 1 V at 1.71 Å, 1 Li at 2.20 Å
F ×4 at 0.1453 0.1998 0.0841; neighbours 1 V at 1.79 Å, 1 Li at 1.93 Å
F ×4 at 0.6494 0.3958 0.2498; neighbours 2 V at 1.96 Å
F ×4 at 0.8417 0.8376 0.5821; neighbours 1 V at 1.79 Å, 1 Li at 1.95 Å
F ×4 at 0.1446 0.7984 0.9114; neighbours 1 V at 1.78 Å, 1 Li at 1.95 Å
F ×4 at 0.3573 0.6246 0.7476; neighbours 2 V at 1.95 Å
F ×4 at 0.3414 0.6563 0.4167; neighbours 1 V at 1.79 Å, 1 Li at 1.94 Å
F ×4 at 0.0048 0.2951 0.9037; neighbours 1 V at 1.71 Å, 1 Li at 2.22 Å
F ×4 at 0.9918 0.2875 0.2483; neighbours 2 V at 1.94 Å
Volume 145.5 Å³ per formula unit, formation energy -3357 kJ/mol

---

### SiH4
Space group P2_1/c (No. 14), 20 atoms in the conventional cell
Cell: a = 7.326 Å, b = 4.794 Å, c = 7.340 Å, β = 103.26 °
Si ×4 at 0.7526 0.9341 0.1441; neighbours 4 H at 1.48 Å
H ×4 at 0.7992 0.0722 0.9809; neighbours 1 Si at 1.48 Å
H ×4 at 0.9167 0.5568 0.8040; neighbours 1 Si at 1.48 Å
H ×4 at 0.6999 0.8590 0.5968; neighbours 1 Si at 1.48 Å
H ×4 at 0.5937 0.4198 0.6947; neighbours 1 Si at 1.48 Å
Volume 62.7 Å³ per formula unit, formation energy 0 kJ/mol

---

### ZrNb
Space group Cmmm (No. 65), 4 atoms in the conventional cell
Cell: a = 3.424 Å, b = 4.842 Å, c = 4.814 Å
Zr ×2 at 0.0000 0.0000 0.5000; neighbours 8 Nb at 2.95–3.41 Å, 6 Zr at 2.97–3.42 Å
Nb ×2 at 0.5000 0.0000 0.0000; neighbours 8 Zr at 2.95–3.41 Å, 6 Nb at 2.97–3.42 Å
Volume 39.9 Å³ per formula unit, formation energy 27 kJ/mol

---

### ZrPt
Space group Cmcm (No. 63), 8 atoms in the conventional cell
Cell: a = 3.377 Å, b = 10.298 Å, c = 4.301 Å
Zr ×4 at 0.0000 0.6418 0.2500; neighbours 7 Pt at 2.76–2.93 Å, 10 Zr at 3.38–4.30 Å
Pt ×4 at 0.0000 0.9098 0.2500; neighbours 7 Zr at 2.76–2.93 Å, 4 Pt at 2.84–3.38 Å
Volume 37.4 Å³ per formula unit, formation energy -211 kJ/mol

---

### LaAlO3
Space group Cmcm (No. 63), 60 atoms in the conventional cell
Cell: a = 12.255 Å, b = 7.068 Å, c = 10.132 Å
La ×8 at 0.1700 0.0000 0.0000; neighbours 8 O at 2.38–2.63 Å
La ×4 at 0.5000 0.0000 0.5000; neighbours 8 O at 2.40–2.62 Å
Al ×8 at 0.1290 0.2947 0.7500; neighbours 4 O at 1.73–1.77 Å
Al ×4 at 0.0000 0.0939 0.2500; neighbours 4 O at 1.74–1.77 Å
O ×8 at 0.1197 0.9545 0.2500; neighbours 2 Al at 1.77 Å, 2 La at 2.63 Å
O ×16 at 0.1766 0.3430 0.9072; neighbours 1 Al at 1.73 Å, 3 La at 2.38–2.61 Å
O ×4 at 0.5000 0.0946 0.2500; neighbours 2 Al at 1.76 Å, 2 La at 2.62 Å
O ×8 at 0.5000 0.6865 0.0904; neighbours 1 Al at 1.74 Å, 3 La at 2.40–2.63 Å
Volume 73.1 Å³ per formula unit, formation energy -1772 kJ/mol

---

### Li7V3P8O29
Space group P1 (No. 1), 94 atoms in the conventional cell
Cell: a = 9.610 Å, b = 9.639 Å, c = 13.727 Å, α = 89.24 °, β = 89.10 °, γ = 60.16 °
Li: neighbours 4 to 5 O at 1.78–2.45 Å
V: neighbours 6 O at 1.76–2.07 Å
P: neighbours 4 O at 1.46–1.60 Å
O: neighbours 1 to 2 P at 1.46–1.60 Å, 0 to 3 Li at 1.78–2.45 Å, 0 to 1 V at 1.76–2.07 Å
Volume 551.4 Å³ per formula unit, formation energy -11654 kJ/mol

---

### Li4CrF6
Space group P2_1/c (No. 14), 22 atoms in the conventional cell
Cell: a = 4.856 Å, b = 4.819 Å, c = 9.956 Å, β = 116.04 °
Li ×4 at 0.3808 0.5345 0.8574; neighbours 5 F at 1.92–2.03 Å
Li ×4 at 0.7212 0.9614 0.2096; neighbours 5 F at 1.87–2.12 Å
Cr ×2 at 0.0000 0.5000 0.5000; neighbours 6 F at 2.00–2.37 Å
F ×4 at 0.3881 0.7562 0.6936; neighbours 4 Li at 1.87–1.96 Å, 1 Cr at 2.37 Å
F ×4 at 0.0267 0.7150 0.3341; neighbours 3 Li at 1.88–2.03 Å, 1 Cr at 2.00 Å
F ×4 at 0.6845 0.7479 0.0163; neighbours 3 Li at 1.92–2.12 Å, 1 Cr at 2.02 Å
Volume 104.6 Å³ per formula unit, formation energy -3211 kJ/mol

---

### Sr4CaCu6Pb4HoO16
Space group P-1 (No. 2), 32 atoms in the conventional cell
Cell: a = 5.337 Å, b = 5.381 Å, c = 15.657 Å, α = 89.95 °, β = 89.44 °, γ = 89.98 °
Sr ×2 at 0.9926 0.0011 0.2181; neighbours 9 O at 2.65–2.78 Å
Sr ×2 at 0.4926 0.4986 0.2202; neighbours 9 O at 2.63–2.77 Å
Ca ×1 at 0.0000 0.0000 0.0000; neighbours 8 O at 2.43–2.45 Å
Ho ×1 at 0.5000 0.5000 0.0000; neighbours 8 O at 2.37–2.39 Å
Cu ×2 at 0.4968 0.9995 0.1047; neighbours 5 O at 1.90–2.29 Å
Cu ×1 at 0.5000 0.5000 0.5000; neighbours 2 O at 1.87 Å
Cu ×2 at 0.9969 0.5005 0.1047; neighbours 5 O at 1.90–2.29 Å
Cu ×1 at 0.0000 0.0000 0.5000; neighbours 2 O at 1.87 Å
Pb ×2 at 0.0031 0.4937 0.3873; neighbours 4 O at 2.14–3.03 Å
Pb ×2 at 0.5036 0.0045 0.3872; neighbours 4 O at 2.13–3.03 Å
O ×2 at 0.4923 0.9912 0.2510; neighbours 1 Pb at 2.13 Å, 1 Cu at 2.29 Å, 4 Sr at 2.69–2.77 Å
O ×2 at 0.7424 0.2550 0.0957; neighbours 2 Cu at 1.90 Å, 1 Ho at 2.39 Å, 1 Ca at 2.45 Å, 2 Sr at 2.69–2.71 Å
O ×2 at 0.9923 0.5091 0.2511; neighbours 1 Pb at 2.14 Å, 1 Cu at 2.29 Å, 4 Sr at 2.70–2.78 Å
O ×2 at 0.2520 0.2550 0.0957; neighbours 2 Cu at 1.90 Å, 1 Ho at 2.39 Å, 1 Ca at 2.45 Å, 2 Sr at 2.69–2.72 Å
O ×2 at 0.2521 0.7450 0.0938; neighbours 2 Cu at 1.90 Å, 1 Ho at 2.37 Å, 1 Ca at 2.43 Å, 2 Sr at 2.71–2.75 Å
O ×2 at 0.4402 0.4241 0.3854; neighbours 1 Cu at 1.87 Å, 3 Pb at 2.28–3.03 Å, 1 Sr at 2.63 Å
O ×2 at 0.7425 0.7451 0.0938; neighbours 2 Cu at 1.90 Å, 1 Ho at 2.37 Å, 1 Ca at 2.43 Å, 2 Sr at 2.72–2.74 Å
O ×2 at 0.9408 0.0738 0.3850; neighbours 1 Cu at 1.87 Å, 3 Pb at 2.28–3.03 Å, 1 Sr at 2.65 Å
Volume 449.6 Å³ per formula unit, formation energy -5784 kJ/mol